# Relaxed crystal structure (calculated, from a machine-learned potential, ±0.7 kcal/mol per atom)

YAl3Cl12
Space group P3_112 (No. 151), 48 atoms in the conventional cell
Cell: a = 10.345 Å, c = 15.366 Å
Y ×3 at 0.1657 0.8343 0.3333
Al ×6 at 0.3045 0.0828 0.7331
Al ×3 at 0.4029 0.5971 0.8333
Cl ×6 at 0.3156 0.1938 0.6089
Cl ×6 at 0.0590 0.5208 0.6146
Cl ×6 at 0.5139 0.1698 0.7905
Cl ×6 at 0.5081 0.6746 0.1514
Cl ×6 at 0.1714 0.1641 0.8017
Cl ×6 at 0.6741 0.8522 0.6190
Volume 474.7 Å³ per formula unit, formation energy -747 kcal/mol